# Relaxed crystal structure (calculated, ±0.9 kcal/mol per atom)

### NiTh6Br15
Space group Im-3m (No. 229), 44 atoms in the conventional cell
Cell: a = 11.475 Å
Th ×12 at 0.7422 0.5000 0.5000; neighbours 5 Br at 2.92–2.96 Å
Ni ×2 at 0.0000 0.0000 0.0000
Br ×24 at 0.5000 0.7542 0.7542; neighbours 2 Th at 2.92 Å
Br ×6 at 0.5000 0.0000 0.0000; neighbours 2 Th at 2.96 Å
Volume 755.5 Å³ per formula unit, formation energy -874 kcal/mol
Same arrangement of atoms: CoZr6Cl15, CoTh6Br15, FeTh6Br15, MnTh6Br15

---

# Relaxed crystal structures

NpBr3
Space group Cmcm (No. 63), 16 atoms in the conventional cell
Cell: a = 4.116 Å, b = 12.610 Å, c = 9.102 Å
Np ×4 at 0.0000 0.2574 0.2500
Br ×8 at 0.5000 0.1454 0.0647
Br ×4 at 0.5000 0.4199 0.2500
Volume 118.1 Å³ per formula unit, formation energy −176 kcal/mol

NpBr3
Space group P6_3/m (No. 176), 8 atoms in the conventional cell
Cell: a = 7.836 Å, c = 4.411 Å
Np ×2 at 0.3333 0.6667 0.2500
Br ×6 at 0.7000 0.0854 0.2500
Volume 117.3 Å³ per formula unit, formation energy −177 kcal/mol
Same arrangement of atoms: LaCl3, CeCl3, LaBr3, EuCl3

BrO3
Space group P1 (No. 1), 4 atoms in the conventional cell
Cell: a = 4.013 Å, b = 4.206 Å, c = 6.275 Å, α = 94.64 °, β = 105.85 °, γ = 114.52 °
Br ×1 at 0.0252 0.1245 0.8980
O ×1 at 0.4067 0.5119 0.8982
O ×1 at 0.1133 0.7115 0.3939
O ×1 at 0.8410 0.4475 0.4009
Volume 90.4 Å³ per formula unit, formation energy 24 kcal/mol